# Reactions of solids, 0 K (computed)

OsBr4 + 2 SeBr4 = OsSe2Br12
Formation energies (kJ/mol): OsBr4 -59.8; SeBr4 -48.6; OsSe2Br12 -192.6.
ΔE = 1×(-192.6) − 1×(-59.8) − 2×(-48.6) ≈ -36 ± 40 kJ/mol

Re2O7 + Bi2O3 = 2 BiReO5
Formation energies (kJ/mol): Re2O7 -1287; Bi2O3 -572; BiReO5 -977.
ΔE = 2×(-977) − 1×(-1287) − 1×(-572) = -95 ± 20 kJ/mol

Cs2Se + 3 Er2Se3 = 2 CsEr3Se5
Formation energies (kJ/mol): Cs2Se -373.9; Er2Se3 -1042.3; CsEr3Se5 -1849.9.
ΔE = 2×(-1849.9) − 1×(-373.9) − 3×(-1042.3) ≈ -199 ± 50 kJ/mol

EuS + Sb2S3 = EuSb2S4
Formation energies (kJ/mol): EuS -478; Sb2S3 -147; EuSb2S4 -608.
ΔE = 1×(-608) − 1×(-478) − 1×(-147) = 17 ± 15 kJ/mol

2 NbF5 + SeF4 = Nb2SeF14
Formation energies (kJ/mol): NbF5 -1830; SeF4 -837; Nb2SeF14 -4519.
ΔE = 1×(-4519) − 2×(-1830) − 1×(-837) = -22 ± 50 kJ/mol

4 KCl + CdCl2 = K4CdCl6
Formation energies (kJ/mol): KCl -437; CdCl2 -394; K4CdCl6 -2163.
ΔE = 1×(-2163) − 4×(-437) − 1×(-394) = -21 ± 8 kJ/mol

3 P2O5 + Rh2O3 = 2 RhP3O9
Formation energies (kJ/mol): P2O5 -1522; Rh2O3 -413; RhP3O9 -2637.
ΔE = 2×(-2637) − 3×(-1522) − 1×(-413) = -295 ± 40 kJ/mol

Bi2O3 + 2 Fe2O3 = Fe4Bi2O9
Formation energies (kJ/mol): Bi2O3 -572; Fe2O3 -830; Fe4Bi2O9 -2226.
ΔE = 1×(-2226) − 1×(-572) − 2×(-830) = 6 ± 20 kJ/mol

WO3 + 3 EuO = Eu3WO6
Formation energies (kJ/mol): WO3 -850.9; EuO -596.2; Eu3WO6 -2803.6.
ΔE = 1×(-2803.6) − 1×(-850.9) − 3×(-596.2) ≈ -164 ± 16 kJ/mol

2 RbBr + NdBr3 = Rb2NdBr5
Formation energies (kJ/mol): RbBr -388.6; NdBr3 -841.7; Rb2NdBr5 -1663.2.
ΔE = 1×(-1663.2) − 2×(-388.6) − 1×(-841.7) ≈ -44 ± 6 kJ/mol

* * *

# Median bond lengths in relaxed crystals

bond,neighbours,"average length, median (Å)","average length, middle 80% (Å)",crystals,example
Os–Br,6,2.48,2.48–2.49,4,OsBr4

* * *

# Mixtures of solids and their lowest-energy products at 0 K

3 OsBr4 + 4 In → 3 Os + 4 InBr3   -1344 ± 40 kJ/mol
Tm2S3 + SrS → SrTm2S4   -39 ± 15 kJ/mol
18 TiO2 + 22 La → 11 La2O3 + 3 Ti6O   -4430 ± 80 kJ/mol
2 AsCl3 + 3 Fe → 2 As + 3 FeCl2   -384 ± 20 kJ/mol

* * *

# Crystal structures of KOsH2NBr4 (±6 kJ/mol)

1) P2_1, 228.5 Å³ per formula unit, energy above the lowest 25.4 kJ/mol; a = 7.888 Å, b = 6.337 Å, c = 9.304 Å, β = 100.7 °
   K: 1 H at 2.84 Å, 8 Br at 3.22–4.02 Å, 1 N at 3.28 Å
   H: 0 to 1 Br at 1.44 Å, 0 to 1 Os at 1.61 Å, 0 to 1 K at 2.84 Å
   Os: 1 H at 1.61 Å, 1 N at 1.63 Å, 4 Br at 2.50–2.94 Å
   Br: 0 to 1 H at 1.44 Å, 1 to 3 K at 3.22–4.02 Å, 0 to 2 Os at 2.50–2.94 Å
   N: 1 Os at 1.63 Å, 1 K at 3.28 Å
2) P1, 231.4 Å³ per formula unit, energy above the lowest 0.0 kJ/mol; a = 6.746 Å, b = 8.059 Å, c = 9.075 Å, α = 90.1 °, β = 104.4 °, γ = 103.9 °
   K: 0 to 2 H at 2.84–2.86 Å, 1 N at 3.04–3.22 Å, 7 to 8 Br at 3.24–3.62 Å
   H: 0 to 1 K at 2.84–2.86 Å, 0 to 1 Br at 1.43 Å, 0 to 1 Os at 1.61 Å
   Os: 1 N at 1.63 Å, 3 to 4 Br at 2.45–2.53 Å, 0 to 1 H at 1.61 Å
   Br: 0 to 1 Os at 2.45–2.53 Å, 1 to 2 K at 3.24–3.62 Å, 0 to 1 H at 1.43 Å
   N: 1 Os at 1.63 Å, 1 K at 3.04–3.22 Å